Relaxed crystal structures (calculated, ±5 kJ/mol per atom)

CuHCO4
Space group P6_3/m (No. 176), 42 atoms in the conventional cell
Cell: a = 10.394 Å, c = 6.171 Å
Cu ×6 at 0.5000 0.5000 0.0000; neighbours 6 O at 1.82–2.39 Å
H ×6 at 0.6348 0.4584 0.2500; neighbours 1 O at 0.98 Å
C ×6 at 0.7540 0.5625 0.7500; neighbours 3 O at 1.24–1.30 Å
O ×12 at 0.6909 0.5514 0.9357; neighbours 1 C at 1.30 Å, 1 Cu at 1.82 Å
O ×6 at 0.8829 0.5847 0.7500; neighbours 1 C at 1.24 Å, 2 Cu at 2.39 Å
O ×6 at 0.5271 0.4165 0.2500; neighbours 1 H at 0.98 Å, 2 Cu at 1.86 Å
Volume 96.2 Å³ per formula unit, formation energy -659 kJ/mol

CsNiBr3
Space group P6_3/mmc (No. 194), 10 atoms in the conventional cell
Cell: a = 7.409 Å, c = 6.184 Å
Cs ×2 at 0.6667 0.3333 0.2500; neighbours 12 Br at 3.71–3.82 Å
Ni ×2 at 0.0000 0.0000 0.0000; neighbours 6 Br at 2.55 Å
Br ×6 at 0.8421 0.6843 0.7500; neighbours 2 Ni at 2.55 Å, 4 Cs at 3.71–3.82 Å
Volume 147.0 Å³ per formula unit, formation energy -630 kJ/mol

TlDyS2O9
Space group P2_1/c (No. 14), 52 atoms in the conventional cell
Cell: a = 9.811 Å, b = 8.894 Å, c = 10.254 Å, β = 118.33 °
Dy ×4 at 0.2542 0.6429 0.5077; neighbours 9 O at 2.31–2.69 Å
Tl ×4 at 0.7576 0.7357 0.7642; neighbours 8 O at 2.76–3.10 Å
S ×4 at 0.0579 0.8609 0.1642; neighbours 4 O at 1.47 Å
S ×4 at 0.4542 0.8393 0.8555; neighbours 4 O at 1.47–1.48 Å
O ×4 at 0.5330 0.2543 0.5151; neighbours 1 S at 1.48 Å, 1 Dy at 2.39 Å, 1 Tl at 2.93 Å
O ×4 at 0.0808 0.7733 0.2944; neighbours 1 S at 1.47 Å, 1 Dy at 2.34 Å, 1 Tl at 3.04 Å
O ×4 at 0.4388 0.7374 0.7369; neighbours 1 S at 1.47 Å, 1 Dy at 2.34 Å, 1 Tl at 3.00 Å
O ×4 at 0.3146 0.5665 0.3078; neighbours 1 S at 1.48 Å, 1 Dy at 2.48 Å, 1 Tl at 2.79 Å
O ×4 at 0.2514 0.9452 0.5198; neighbours 1 Dy at 2.69 Å
O ×4 at 0.0461 0.7613 0.0435; neighbours 1 S at 1.48 Å, 1 Dy at 2.40 Å, 1 Tl at 2.93 Å
O ×4 at 0.1920 0.9586 0.1983; neighbours 1 S at 1.47 Å, 1 Dy at 2.48 Å, 1 Tl at 2.76 Å
O ×4 at 0.9152 0.9484 0.1158; neighbours 1 S at 1.47 Å, 1 Dy at 2.31 Å, 1 Tl at 3.10 Å
O ×4 at 0.4068 0.4312 0.6022; neighbours 1 S at 1.47 Å, 1 Dy at 2.31 Å, 1 Tl at 3.10 Å
Volume 196.9 Å³ per formula unit, formation energy -2237 kJ/mol

SeO2F2
Space group P2_1/c (No. 14), 40 atoms in the conventional cell
Cell: a = 5.554 Å, b = 14.724 Å, c = 7.692 Å, β = 104.19 °
Se ×4 at 0.5529 0.6411 0.6797; neighbours 2 O at 1.57 Å, 2 F at 1.68 Å
Se ×4 at 0.8415 0.9086 0.7165; neighbours 2 O at 1.57 Å, 2 F at 1.68 Å
O ×4 at 0.7860 0.7015 0.7646; neighbours 1 Se at 1.57 Å
O ×4 at 0.5430 0.5344 0.6928; neighbours 1 Se at 1.57 Å
O ×4 at 0.5880 0.8802 0.5848; neighbours 1 Se at 1.58 Å
O ×4 at 0.9151 0.9005 0.9270; neighbours 1 Se at 1.57 Å
F ×4 at 0.0724 0.8626 0.6399; neighbours 1 Se at 1.68 Å
F ×4 at 0.5533 0.3294 0.5367; neighbours 1 Se at 1.68 Å
F ×4 at 0.6960 0.1839 0.7620; neighbours 1 Se at 1.68 Å
F ×4 at 0.9049 0.0152 0.6623; neighbours 1 Se at 1.68 Å
Volume 76.2 Å³ per formula unit, formation energy -506 kJ/mol